## Relaxed crystal structure (calculated, machine-learned potential, ±0.7 kcal/mol per atom)

NaYGeP2SO12
Space group Cc (No. 9), 72 atoms in the conventional cell
Cell: a = 14.453 Å, b = 8.354 Å, c = 8.941 Å, β = 120.20 °
Na ×4 at 0.6595 0.7883 0.4801; neighbours 6 O at 2.29–2.96 Å
Y ×4 at 0.8948 0.7575 0.9237; neighbours 6 O at 2.14–2.27 Å
Ge ×4 at 0.6050 0.7488 0.0414; neighbours 6 O at 1.84–2.01 Å
P ×4 at 0.5283 0.4807 0.7478; neighbours 4 O at 1.50–1.57 Å
P ×4 at 0.6325 0.9301 0.7503; neighbours 4 O at 1.49–1.56 Å
S ×4 at 0.8546 0.3597 0.7583; neighbours 4 O at 1.44–1.49 Å
O ×4 at 0.6063 0.6011 0.8901; neighbours 1 P at 1.57 Å, 1 Ge at 1.84 Å
O ×4 at 0.4448 0.7768 0.9095; neighbours 1 S at 1.49 Å, 1 Ge at 2.01 Å
O ×4 at 0.6236 0.9152 0.9170; neighbours 1 P at 1.56 Å, 1 Ge at 1.88 Å, 1 Na at 2.54 Å
O ×4 at 0.9281 0.9403 0.1122; neighbours 1 P at 1.50 Å, 1 Y at 2.14 Å
O ×4 at 0.0522 0.6646 0.0993; neighbours 1 P at 1.49 Å, 1 Y at 2.16 Å, 1 Na at 2.31 Å
O ×4 at 0.8782 0.6108 0.1218; neighbours 1 S at 1.44 Å, 1 Y at 2.26 Å
O ×4 at 0.5969 0.5853 0.1727; neighbours 1 P at 1.55 Å, 1 Ge at 1.84 Å, 1 Na at 2.96 Å
O ×4 at 0.6121 0.8881 0.2090; neighbours 1 P at 1.56 Å, 1 Ge at 1.86 Å, 1 Na at 2.32 Å
O ×4 at 0.7615 0.7495 0.1972; neighbours 1 S at 1.48 Å, 1 Ge at 1.97 Å
O ×4 at 0.9999 0.8454 0.8299; neighbours 1 P at 1.51 Å, 1 Y at 2.20 Å, 1 Na at 2.29 Å
O ×4 at 0.8303 0.5123 0.8094; neighbours 1 S at 1.46 Å, 1 Y at 2.27 Å
O ×4 at 0.7417 0.8813 0.7804; neighbours 1 P at 1.52 Å, 1 Y at 2.18 Å, 1 Na at 2.45 Å
Volume 233.2 Å³ per formula unit, formation energy -1014 kcal/mol